# MgIn5 polymorphs (calculated, machine-learned potential, ±0.9 kcal/mol)

a) P-6m2, 148.9 Å³ per formula unit, energy above the lowest 3.0 kcal/mol; a = 3.310 Å, c = 15.696 Å
   Mg (0.333, 0.667, 0.500): 6 In at 3.12 Å, 6 Mg at 3.31 Å
   In (0.667, 0.333, 0.657): 3 Mg at 3.12 Å, 9 In at 3.27–3.31 Å
   In (0.333, 0.667, 0.826): 12 In at 3.27–3.33 Å
   In (0.667, 0.333, 0.000): 12 In at 3.31–3.33 Å

b) P-62m, 148.5 Å³ per formula unit, energy above the lowest 2.4 kcal/mol; a = 5.655 Å, c = 5.361 Å
   Mg (0.000, 0.000, 0.000): 12 In at 3.26 Å
   In (0.333, 0.667, 0.000): 9 In at 3.26–3.29 Å, 3 Mg at 3.26 Å
   In (0.000, 0.672, 0.500): 10 In at 3.21–3.29 Å, 2 Mg at 3.26 Å

c) Amm2, 148.5 Å³ per formula unit, energy above the lowest 2.4 kcal/mol; a = 5.340 Å, b = 3.352 Å, c = 16.592 Å
   Mg (0.500, 0.000, 0.780): 10 In at 3.18–3.28 Å, 2 Mg at 3.35 Å
   In (0.000, 0.000, 0.998): 12 In at 3.24–3.35 Å
   In (0.000, 0.500, 0.829): 8 In at 3.19–3.35 Å, 4 Mg at 3.26 Å
   In (0.000, 0.000, 0.666): 10 In at 3.19–3.35 Å, 2 Mg at 3.28 Å
   In (0.500, 0.500, 0.943): 2 Mg at 3.18 Å, 10 In at 3.27–3.35 Å
   In (0.500, 0.500, 0.616): 2 Mg at 3.20 Å, 10 In at 3.26–3.35 Å

d) C2/m, 146.8 Å³ per formula unit, energy above the lowest 0.0 kcal/mol; a = 10.805 Å, b = 3.331 Å, c = 8.945 Å, β = 114.2 °
   Mg (0.500, 0.500, 0.000): 10 In at 3.14–3.36 Å, 2 Mg at 3.33 Å
   In (0.660, 0.000, 0.839): 3 Mg at 3.14–3.36 Å, 9 In at 3.21–3.33 Å
   In (0.829, 0.500, 0.674): 2 Mg at 3.21 Å, 10 In at 3.24–3.33 Å
   In (0.000, 0.000, 0.500): 12 In at 3.25–3.33 Å

---

# MgIrZn2 polymorphs (±0.6 kcal/mol)

a) Fm-3m, 57.8 Å³ per formula unit, relative energy 0.0 kcal/mol
   Mg: 8 Zn at 2.66 Å, 6 Ir at 3.07 Å
   Zn: 4 Mg at 2.66 Å, 4 Ir at 2.66 Å
   Ir: 8 Zn at 2.66 Å, 6 Mg at 3.07 Å
b) I4/mmm, 57.8 Å³ per formula unit, relative energy 0.0 kcal/mol
   Mg: 8 Zn at 2.66 Å, 6 Ir at 3.06–3.08 Å
   Zn: 4 Ir at 2.66 Å, 4 Mg at 2.66 Å
   Ir: 8 Zn at 2.66 Å, 6 Mg at 3.06–3.08 Å